## Crystal structures (calculated, ±5 kJ/mol per atom)

### Hf2N2S
Space group Immm (No. 71), 10 atoms in the conventional cell
Cell: a = 3.499 Å, b = 4.132 Å, c = 11.388 Å
Hf ×4 at 0.0000 0.0000 0.8260; neighbours 4 N at 2.12 Å, 2 S at 2.64 Å
S ×2 at 0.5000 0.0000 0.0000; neighbours 4 Hf at 2.64 Å
N ×4 at 0.5000 0.0000 0.7205; neighbours 4 Hf at 2.12 Å
Volume 82.3 Å³ per formula unit, formation energy -889 kJ/mol

### Mg14MnFe
Space group P-6m2 (No. 187), 16 atoms in the conventional cell
Cell: a = 6.253 Å, c = 9.983 Å
Mg ×3 at 0.0023 0.5011 0.0000; neighbours 10 Mg at 3.07–3.15 Å, 2 Mn at 3.13 Å
Mg ×3 at 0.9985 0.4992 0.5000; neighbours 10 Mg at 3.06–3.14 Å, 2 Fe at 3.13 Å
Mg ×6 at 0.1610 0.8390 0.2549; neighbours 1 Fe at 3.00 Å, 10 Mg at 3.02–3.23 Å, 1 Mn at 3.08 Å
Mg ×2 at 0.6667 0.3333 0.2482; neighbours 12 Mg at 3.07–3.13 Å
Mn ×1 at 0.0000 0.0000 0.0000; neighbours 12 Mg at 3.08–3.13 Å
Fe ×1 at 0.0000 0.0000 0.5000; neighbours 12 Mg at 3.00–3.13 Å
Volume 338.0 Å³ per formula unit, formation energy 153 kJ/mol
Same arrangement of atoms: Mg14WCu, SrMg14Mn, NaMg14La, RbMg14Mn

### PmRh3
Space group Pm-3m (No. 221), 4 atoms in the conventional cell
Cell: a = 4.032 Å
Pm ×1 at 0.0000 0.0000 0.0000; neighbours 12 Rh at 2.85 Å, 6 Pm at 4.03 Å
Rh ×3 at 0.0000 0.5000 0.5000; neighbours 8 Rh at 2.85 Å, 4 Pm at 2.85 Å
Volume 65.6 Å³ per formula unit, formation energy -156 kJ/mol
Same arrangement of atoms: GdPd3, PmTl3, NpGa3, TmPd3

### N2
Space group I-43m (No. 217), 20 atoms in the conventional cell
Cell: a = 6.430 Å
N ×12 at 0.5000 0.5000 0.7566; neighbours 2 N at 1.41 Å
N ×8 at 0.3758 0.3758 0.6242; neighbours 3 N at 1.41 Å
Volume 26.6 Å³ per formula unit, formation energy 447 kJ/mol

### K2AgF4
Space group P2_1/c (No. 14), 14 atoms in the conventional cell
Cell: a = 3.699 Å, b = 10.124 Å, c = 6.333 Å, β = 91.60 °
K ×4 at 0.5151 0.8184 0.9200; neighbours 7 F at 2.59–2.85 Å
Ag ×2 at 0.0000 0.0000 0.5000; neighbours 4 F at 2.07–2.10 Å
F ×4 at 0.4093 0.0528 0.7193; neighbours 1 Ag at 2.10 Å, 3 K at 2.64–2.85 Å
F ×4 at 0.0113 0.8119 0.6270; neighbours 1 Ag at 2.07 Å, 4 K at 2.59–2.66 Å
Volume 118.5 Å³ per formula unit, formation energy -1510 kJ/mol

### RuO2
Space group Fm-3m (No. 225), 12 atoms in the conventional cell
Cell: a = 4.770 Å
Ru ×4 at 0.0000 0.0000 0.5000; neighbours 8 O at 2.07 Å
O ×8 at 0.7500 0.2500 0.7500; neighbours 4 Ru at 2.07 Å
Volume 27.1 Å³ per formula unit, formation energy -285 kJ/mol
Same arrangement of atoms: ThH2, PbF2, SmF2, PrH2